## Crystal structures of Ti2N (computed, ±7 meV/atom)

1) I4_1/amd, 37.6 Å³ per formula unit, energy above the lowest 16 meV/atom; a = 4.126 Å, c = 8.824 Å; origin choice 2
   Ti (0.500, 0.250, 0.358): 3 N at 2.05–2.07 Å, 2 Ti at 2.80 Å
   N (0.500, 0.250, 0.125): 6 Ti at 2.05–2.07 Å
2) P4_2/mnm, 36.7 Å³ per formula unit, energy above the lowest 0 meV/atom; a = 4.930 Å, c = 3.022 Å
   Ti (0.797, 0.203, 0.500): 3 N at 2.07 Å, 1 Ti at 2.84 Å
   N (0.500, 0.500, 0.500): 6 Ti at 2.07 Å

## Average Al voltages between lowest structures, 0 K (±0.12 V)

composition without Al: Ti2N, Ti3N
step: Ti2N to AlTi2N, Ti3N to AlTi3N
Al per unit of it: 0 to 1, 0 to 1
voltage against Al metal (V): 0.27, 0.31

## Median bond lengths in relaxed crystals

| bond | neighbours | average length, median (Å) | average length, middle 80% (Å) | crystals | example |
| --- | --- | --- | --- | --- | --- |
| Ti(II)–N | 6 | 2.18 | 2.16–2.21 | 4 | ZrTiN2 |